## Crystal structures (calculated, ±6 kJ/mol per atom)

Na3Pr14Ru6O36
Space group R-3c (No. 167), 354 atoms in the conventional cell
Cell: a = 9.678 Å, c = 55.200 Å
Na ×12; neighbours 9 O at 2.43–3.02 Å
Na ×6; neighbours 6 O at 2.37 Å
Pr ×36; neighbours 10 O at 2.36–3.23 Å
Pr ×36; neighbours 8 O at 2.35–2.62 Å
Pr ×12; neighbours 9 O at 2.44–2.61 Å
Ru ×18; neighbours 6 O at 1.94–1.98 Å
Ru ×12; neighbours 6 O at 1.95–2.04 Å
Ru ×6; neighbours 6 O at 2.00 Å
O ×36; neighbours 1 Ru at 2.04 Å, 5 Pr at 2.35–3.23 Å
O ×36; neighbours 1 Ru at 1.95 Å, 3 Pr at 2.38–2.43 Å
O ×36; neighbours 1 Ru at 1.98 Å, 1 Na at 2.37 Å, 3 Pr at 2.46–2.64 Å
O ×36; neighbours 1 Ru at 1.94 Å, 3 Pr at 2.40–2.61 Å, 1 Na at 3.02 Å
O ×36; neighbours 1 Ru at 1.98 Å, 3 Pr at 2.44–2.62 Å, 1 Na at 2.50 Å
O ×36; neighbours 1 Ru at 2.00 Å, 1 Na at 2.43 Å, 4 Pr at 2.45–2.73 Å
Volume 746.3 Å³ per formula unit, formation energy -15784 kJ/mol
Same arrangement of atoms: Na3Nd14Ru6O36

Sr2SiO4
Space group Pnma (No. 62), 28 atoms in the conventional cell
Cell: a = 7.041 Å, b = 5.575 Å, c = 9.756 Å
Sr ×4; neighbours 9 O at 2.50–3.03 Å
Sr ×4; neighbours 10 O at 2.38–3.12 Å
Si ×4; neighbours 4 O at 1.61–1.64 Å
O ×8; neighbours 1 Si at 1.62 Å, 5 Sr at 2.50–3.12 Å
O ×4; neighbours 1 Si at 1.64 Å, 5 Sr at 2.55–2.80 Å
O ×4; neighbours 1 Si at 1.61 Å, 4 Sr at 2.38–3.03 Å
Volume 95.7 Å³ per formula unit, formation energy -2310 kJ/mol

CrP2O6
Space group P2_1/c (No. 14), 72 atoms in the conventional cell
Cell: a = 7.409 Å, b = 7.138 Å, c = 16.460 Å, β = 91.07 °
Cr ×4; neighbours 5 O at 1.99–2.20 Å
Cr ×4; neighbours 5 O at 2.01–2.41 Å
P ×4; neighbours 4 O at 1.47–1.61 Å
P ×4; neighbours 4 O at 1.49–1.60 Å
P ×4; neighbours 4 O at 1.48–1.60 Å
P ×4; neighbours 4 O at 1.47–1.59 Å
O ×4; neighbours 2 P at 1.57–1.61 Å
O ×4; neighbours 1 P at 1.49 Å, 1 Cr at 2.10 Å
O ×4; neighbours 1 P at 1.48 Å, 1 Cr at 1.99 Å
O ×4; neighbours 1 P at 1.47 Å, 1 Cr at 2.20 Å
O ×4; neighbours 2 P at 1.57–1.59 Å
O ×4; neighbours 1 P at 1.51 Å, 2 Cr at 2.06–2.19 Å
O ×4; neighbours 2 P at 1.59 Å
O ×4; neighbours 1 P at 1.49 Å, 1 Cr at 2.01 Å
O ×4; neighbours 1 P at 1.47 Å, 1 Cr at 2.04 Å
O ×4; neighbours 1 P at 1.50 Å, 2 Cr at 2.05–2.41 Å
O ×4; neighbours 1 P at 1.48 Å, 1 Cr at 2.03 Å
O ×4; neighbours 2 P at 1.59 Å
Volume 108.8 Å³ per formula unit, formation energy -2041 kJ/mol

NiH6S2O12
Space group P-1 (No. 2), 21 atoms in the conventional cell
Cell: a = 5.703 Å, b = 5.913 Å, c = 7.560 Å, α = 106.14 °, β = 108.29 °, γ = 90.37 °
Ni ×1; neighbours 4 O at 1.75–1.88 Å
H ×2; neighbours 1 O at 0.98 Å
H ×2; neighbours 1 O at 0.99 Å
H ×2; neighbours 1 O at 0.97 Å
S ×2; neighbours 3 O at 1.43–1.45 Å, 1 S at 2.49 Å
O ×2; neighbours 1 H at 0.99 Å, 1 O at 1.44 Å, 1 Ni at 1.88 Å
O ×2; neighbours 1 H at 0.97 Å, 1 Ni at 1.75 Å
O ×2; neighbours 1 H at 0.98 Å, 1 O at 1.44 Å
O ×2; neighbours 1 S at 1.43 Å
O ×2; neighbours 1 S at 1.45 Å
O ×2; neighbours 1 S at 1.44 Å
Volume 231.3 Å³ per formula unit, formation energy -1639 kJ/mol

Nb2CS2
Space group R-3m (No. 166), 15 atoms in the conventional cell
Cell: a = 3.266 Å, c = 25.349 Å
Nb ×6; neighbours 3 C at 2.23 Å, 3 S at 2.48 Å
C ×3; neighbours 6 Nb at 2.23 Å
S ×6; neighbours 3 Nb at 2.48 Å
Volume 78.0 Å³ per formula unit, formation energy -492 kJ/mol
Same arrangement of atoms: Y2GeI2, Ta2CS2

ScTc2
Space group P6_3/mmc (No. 194), 12 atoms in the conventional cell
Cell: a = 5.206 Å, c = 8.562 Å
Sc ×4; neighbours 12 Tc at 3.04–3.06 Å, 4 Sc at 3.19–3.21 Å
Tc ×2; neighbours 6 Tc at 2.64 Å, 6 Sc at 3.05 Å
Tc ×6; neighbours 6 Tc at 2.52–2.69 Å, 6 Sc at 3.04–3.06 Å
Volume 50.2 Å³ per formula unit, formation energy -87 kJ/mol
Same arrangement of atoms: YMn2, ZrRe2, YbFe2, GdOs2

BiTh2N2
Space group I4/mmm (No. 139), 10 atoms in the conventional cell
Cell: a = 4.062 Å, c = 13.752 Å
Th ×4; neighbours 4 N at 2.33 Å
Bi ×2
N ×4; neighbours 4 Th at 2.33 Å
Volume 113.4 Å³ per formula unit, formation energy -772 kJ/mol
Same arrangement of atoms: La2BiO2

Li2VF4
Space group Cmmm (No. 65), 14 atoms in the conventional cell
Cell: a = 5.646 Å, b = 8.602 Å, c = 3.087 Å
Li ×4; neighbours 4 F at 1.80–1.92 Å
V ×2; neighbours 6 F at 2.04–2.11 Å
F ×4; neighbours 2 Li at 1.92 Å, 2 V at 2.11 Å
F ×4; neighbours 2 Li at 1.80 Å, 1 V at 2.04 Å
Volume 75.0 Å³ per formula unit, formation energy -2064 kJ/mol